## Relaxed crystal structures (calculated, ±1.2 kcal/mol per atom)

### ErFeAl
Space group Amm2 (No. 38), 24 atoms in the conventional cell
Cell: a = 8.541 Å, b = 5.345 Å, c = 9.297 Å
Er ×4 at 0.1851 0.0000 0.6670; neighbours 7 Fe at 3.07–3.16 Å, 5 Al at 3.11 Å, 4 Er at 3.16–3.26 Å
Er ×4 at 0.3016 0.5000 0.8368; neighbours 5 Fe at 3.01–3.24 Å, 7 Al at 3.03–3.19 Å, 4 Er at 3.23–3.39 Å
Al ×2 at 0.0000 0.5000 0.6649; neighbours 6 Fe at 2.60–2.73 Å, 6 Er at 3.03–3.11 Å
Al ×4 at 0.5000 0.7455 0.5826; neighbours 4 Al at 2.62–2.72 Å, 2 Fe at 2.71 Å, 6 Er at 3.11–3.19 Å
Al ×2 at 0.5000 0.0000 0.8353; neighbours 4 Al at 2.65–2.72 Å, 2 Fe at 2.66 Å, 6 Er at 3.11–3.16 Å
Fe ×4 at 0.2398 0.0000 0.9931; neighbours 2 Fe at 2.53 Å, 4 Al at 2.60–2.71 Å, 6 Er at 3.07–3.24 Å
Fe ×4 at 0.0000 0.7528 0.9204; neighbours 4 Fe at 2.53–2.70 Å, 2 Al at 2.63–2.73 Å, 6 Er at 3.01–3.13 Å
Volume 53.1 Å³ per formula unit, formation energy -23 kcal/mol

### Er3Fe2Al4
Space group P-1 (No. 2), 18 atoms in the conventional cell
Cell: a = 5.337 Å, b = 5.341 Å, c = 13.253 Å, α = 89.39 °, β = 88.98 °, γ = 60.82 °
Er ×2 at 0.1669 0.6652 0.7057; neighbours 8 Al at 3.09–3.21 Å, 4 Fe at 3.14–3.21 Å, 4 Er at 3.26–3.33 Å
Er ×2 at 0.4870 0.0049 0.3792; neighbours 5 Fe at 3.04–3.21 Å, 7 Al at 3.07–3.21 Å, 4 Er at 3.21–3.33 Å
Er ×2 at 0.8311 0.3324 0.0432; neighbours 9 Al at 3.11–3.20 Å, 3 Fe at 3.16–3.19 Å, 4 Er at 3.29–3.33 Å
Al ×2 at 0.3304 0.3376 0.1691; neighbours 2 Fe at 2.66–2.68 Å, 4 Al at 2.70–2.77 Å, 6 Er at 3.11–3.20 Å
Al ×2 at 0.1536 0.6833 0.3387; neighbours 3 Fe at 2.60–2.72 Å, 3 Al at 2.70–2.77 Å, 6 Er at 3.07–3.21 Å
Al ×1 at 0.5000 0.0000 0.0000; neighbours 2 Fe at 2.67 Å, 4 Al at 2.73–2.74 Å, 6 Er at 3.12–3.16 Å
Al ×1 at 0.5000 0.5000 0.5000; neighbours 4 Fe at 2.67–2.70 Å, 2 Al at 2.70 Å, 6 Er at 3.09–3.14 Å
Al ×2 at 0.8306 0.8355 0.1680; neighbours 2 Fe at 2.67 Å, 4 Al at 2.70–2.74 Å, 6 Er at 3.11–3.21 Å
Fe ×1 at 0.0000 0.5000 0.5000; neighbours 4 Al at 2.62–2.67 Å, 2 Fe at 2.67 Å, 6 Er at 3.09–3.19 Å
Fe ×2 at 0.3302 0.8359 0.1666; neighbours 6 Al at 2.66–2.72 Å, 6 Er at 3.16–3.21 Å
Fe ×1 at 0.0000 0.0000 0.5000; neighbours 4 Al at 2.60–2.70 Å, 2 Fe at 2.67 Å, 6 Er at 3.04–3.18 Å
Volume 164.9 Å³ per formula unit, formation energy -86 kcal/mol

### ErFe4Al9Si6
Space group P4_2/nmc (No. 137), 80 atoms in the conventional cell, origin choice 2
Cell: a = 8.616 Å, c = 15.132 Å
Er ×4 at 0.2500 0.2500 0.3358; neighbours 8 Al at 2.98–3.07 Å, 6 Si at 2.99–3.18 Å, 6 Fe at 3.14–3.31 Å
Al ×8 at 0.4317 0.2500 0.1610; neighbours 3 Fe at 2.46–2.58 Å, 5 Si at 2.60–2.79 Å, 2 Al at 2.64 Å, 1 Er at 3.07 Å
Al ×16 at 0.0046 0.9514 0.5808; neighbours 3 Fe at 2.52–2.59 Å, 3 Si at 2.55–2.84 Å, 4 Al at 2.59–2.88 Å, 1 Er at 3.07 Å
Al ×8 at 0.0943 0.7500 0.1472; neighbours 3 Fe at 2.47–2.82 Å, 3 Si at 2.64–2.69 Å, 4 Al at 2.68–2.89 Å, 1 Er at 2.98 Å
Al ×4 at 0.2500 0.7500 0.5222; neighbours 2 Fe at 2.42 Å, 6 Al at 2.88–2.89 Å
Fe ×8 at 0.9720 0.7500 0.9998; neighbours 2 Si at 2.30 Å, 7 Al at 2.42–2.53 Å, 1 Er at 3.14 Å
Fe ×8 at 0.4954 0.9954 0.7500; neighbours 4 Si at 2.38–2.40 Å, 6 Al at 2.58–2.82 Å, 2 Er at 3.31 Å
Si ×8 at 0.0104 0.2500 0.6888; neighbours 2 Fe at 2.38 Å, 1 Si at 2.55 Å, 5 Al at 2.62–2.69 Å, 1 Er at 3.04 Å
Si ×8 at 0.4074 0.7500 0.6939; neighbours 2 Fe at 2.40 Å, 3 Al at 2.55–2.60 Å, 2 Si at 2.56 Å, 1 Er at 2.99 Å
Si ×8 at 0.6110 0.7500 0.4694; neighbours 2 Fe at 2.30 Å, 2 Si at 2.39–2.55 Å, 6 Al at 2.62–2.84 Å, 1 Er at 3.18 Å
Volume 280.8 Å³ per formula unit, formation energy -157 kcal/mol
Same arrangement of atoms: TbFe4Al9Si6

### Er2Al3Ga
Space group R-3m (No. 166), 18 atoms in the conventional cell
Cell: a = 5.456 Å, c = 13.452 Å
Er ×6 at 0.3333 0.6667 0.7908; neighbours 9 Al at 3.20–3.23 Å, 3 Ga at 3.20 Å, 4 Er at 3.34 Å
Al ×9 at 0.5000 0.0000 0.0000; neighbours 4 Al at 2.73 Å, 2 Ga at 2.74 Å, 6 Er at 3.20–3.23 Å
Ga ×3 at 0.6667 0.3333 0.8333; neighbours 6 Al at 2.74 Å, 6 Er at 3.20 Å
Volume 115.6 Å³ per formula unit, formation energy -82 kcal/mol
Same arrangement of atoms: Tb2Co3Ni, Be3Ti2Ga, Eu2Al3Ga, Zr2Mo3Co

### GdEr4Al15
Space group R-3m (No. 166), 60 atoms in the conventional cell
Cell: a = 6.028 Å, c = 35.693 Å
Gd ×3 at 0.6667 0.3333 0.3333; neighbours 12 Al at 3.01–3.05 Å, 8 Er at 4.22–4.69 Å
Er ×6 at 0.0000 0.0000 0.1315; neighbours 12 Al at 2.98–3.01 Å, 6 Er at 4.18–4.29 Å, 1 Gd at 4.69 Å
Er ×6 at 0.3333 0.6667 0.0667; neighbours 12 Al at 2.95–3.02 Å, 3 Er at 4.18 Å, 3 Gd at 4.22 Å
Al ×9 at 0.5000 0.5000 0.0000; neighbours 8 Al at 2.91–3.01 Å, 2 Er at 2.95 Å, 2 Gd at 3.01 Å
Al ×18 at 0.5014 0.0028 0.1337; neighbours 6 Al at 2.91–2.99 Å, 4 Er at 2.96–3.01 Å
Al ×18 at 0.8179 0.6357 0.0668; neighbours 6 Al at 2.73–2.91 Å, 3 Er at 2.99–3.02 Å, 1 Gd at 3.05 Å
Volume 374.4 Å³ per formula unit, formation energy -221 kcal/mol
Same arrangement of atoms: YEr4Al15

### GdErAl6
Space group R3m (No. 160), 72 atoms in the conventional cell
Cell: a = 6.144 Å, c = 42.098 Å
Gd ×3 at 0.3333 0.6667 0.7768; neighbours 12 Al at 3.02–3.08 Å, 3 Gd at 4.15 Å, 4 Er at 4.30–4.58 Å
Gd ×3 at 0.0000 0.0000 0.8927; neighbours 12 Al at 3.01–3.08 Å, 7 Er at 4.14–4.57 Å
Gd ×3 at 0.6667 0.3333 0.7256; neighbours 12 Al at 3.02–3.08 Å, 3 Gd at 4.15 Å, 4 Er at 4.30–4.60 Å
Er ×3 at 0.3333 0.6667 0.6680; neighbours 12 Al at 3.03–3.07 Å, 5 Gd at 4.30–4.58 Å, 3 Er at 4.30 Å
Er ×3 at 0.6667 0.3333 0.8348; neighbours 12 Al at 3.04–3.07 Å, 7 Gd at 4.30–4.60 Å, 1 Er at 4.58 Å
Er ×3 at 0.6667 0.3333 0.9436; neighbours 12 Al at 2.99–3.08 Å, 3 Gd at 4.14 Å, 4 Er at 4.30–4.58 Å
Al ×9 at 0.4821 0.5179 0.8900; neighbours 6 Al at 2.74–2.87 Å, 2 Er at 2.99–3.04 Å, 2 Gd at 3.08 Å
Al ×9 at 0.1477 0.8523 0.7227; neighbours 6 Al at 2.72–2.88 Å, 3 Gd at 3.02–3.08 Å, 1 Er at 3.03 Å
Al ×9 at 0.1855 0.8145 0.9466; neighbours 6 Al at 2.72–2.86 Å, 1 Gd at 3.01 Å, 3 Er at 3.03–3.08 Å
Al ×9 at 0.8520 0.1480 0.7799; neighbours 6 Al at 2.73–2.88 Å, 3 Gd at 3.02–3.08 Å, 1 Er at 3.04 Å
Al ×9 at 0.3307 0.1654 0.6676; neighbours 4 Al at 2.84 Å, 3 Er at 2.99–3.07 Å, 1 Gd at 3.02 Å
Al ×9 at 0.6658 0.8329 0.8349; neighbours 4 Al at 2.86 Å, 2 Gd at 3.01 Å, 2 Er at 3.07 Å
Volume 152.9 Å³ per formula unit, formation energy -87 kcal/mol
Same arrangement of atoms: YErAl6

### ErAlGe
Space group Cmcm (No. 63), 12 atoms in the conventional cell
Cell: a = 3.995 Å, b = 10.287 Å, c = 5.693 Å
Er ×4 at 0.5000 0.3118 0.2500; neighbours 5 Ge at 2.89–3.06 Å, 6 Al at 3.12–3.51 Å, 6 Er at 3.70–4.00 Å
Al ×4 at 0.0000 0.5000 0.0000; neighbours 4 Ge at 2.70 Å, 2 Al at 2.85 Å, 6 Er at 3.12–3.51 Å
Ge ×4 at 0.0000 0.1092 0.2500; neighbours 4 Al at 2.70 Å, 5 Er at 2.89–3.06 Å
Volume 58.5 Å³ per formula unit, formation energy -50 kcal/mol

### Er3NiAl3Ge2
Space group P-62m (No. 189), 9 atoms in the conventional cell
Cell: a = 6.848 Å, c = 4.108 Å
Er ×3 at 0.5960 0.5960 0.5000; neighbours 1 Ni at 2.77 Å, 4 Ge at 2.93 Å, 6 Al at 3.16–3.24 Å, 6 Er at 3.61–4.11 Å
Al ×3 at 0.0000 0.7697 0.0000; neighbours 2 Ni at 2.59 Å, 2 Ge at 2.71 Å, 2 Al at 2.73 Å, 6 Er at 3.16–3.24 Å
Ni ×1 at 0.0000 0.0000 0.5000; neighbours 6 Al at 2.59 Å, 3 Er at 2.77 Å
Ge ×2 at 0.3333 0.6667 0.0000; neighbours 3 Al at 2.71 Å, 6 Er at 2.93 Å
Volume 166.8 Å³ per formula unit, formation energy -172 kcal/mol
Same arrangement of atoms: Lu3Mn3Ga2Si, Y3NiAl3Ge2, Ho3Mn3Ga2Si, Yb3AuIn3Ge2

## Relaxed crystal structures (±0.05 eV/atom)

YEr4Al15
Space group R-3m (No. 166), 60 atoms in the conventional cell
Cell: a = 6.020 Å, c = 35.673 Å
Y ×3 at 0.3333 0.6667 0.6667
Er ×6 at 0.3333 0.6667 0.7981
Er ×6 at 0.6667 0.3333 0.7333
Al ×18 at 0.8347 0.1653 0.8002
Al ×18 at 0.1513 0.8487 0.7333
Al ×9 at 0.3333 0.1667 0.6667
Volume 373.2 Å³ per formula unit, formation energy -0.479 eV/atom

YEr2Al9
Space group P-6m2 (No. 187), 48 atoms in the conventional cell
Cell: a = 6.032 Å, c = 28.558 Å
Y ×2 at 0.3333 0.6667 0.8329
Y ×1 at 0.3333 0.6667 0.5000
Y ×1 at 0.0000 0.0000 0.0000
Er ×2 at 0.0000 0.0000 0.6665
Er ×2 at 0.6667 0.3333 0.9166
Er ×2 at 0.6667 0.3333 0.5830
Er ×2 at 0.6667 0.3333 0.2499
Al ×6 at 0.8476 0.1524 0.8331
Al ×3 at 0.8478 0.1522 0.5000
Al ×3 at 0.4858 0.5142 0.0000
Al ×6 at 0.4865 0.5135 0.6665
Al ×6 at 0.6663 0.8332 0.9165
Al ×6 at 0.6684 0.8342 0.5837
Al ×6 at 0.6688 0.8344 0.2507
Volume 225.0 Å³ per formula unit, formation energy -0.471 eV/atom

YErAl4
Space group F-43m (No. 216), 24 atoms in the conventional cell
Cell: a = 7.805 Å
Y ×4 at 0.0000 0.0000 0.5000
Er ×4 at 0.2500 0.7500 0.2500
Al ×16 at 0.8751 0.8751 0.1249
Volume 118.9 Å³ per formula unit, formation energy -0.570 eV/atom

ErZnAl
Space group P6_3mc (No. 186), 6 atoms in the conventional cell
Cell: a = 4.440 Å, c = 7.007 Å
Er ×2 at 0.0000 0.0000 0.9950
Al ×2 at 0.6667 0.3333 0.7205
Zn ×2 at 0.6667 0.3333 0.2844
Volume 59.8 Å³ per formula unit, formation energy -0.503 eV/atom